# Crystal structures (calculated, machine-learned potential, ±5 kJ/mol per atom)

NaHgCl3O2
Space group P-1 (No. 2), 28 atoms in the conventional cell
Cell: a = 3.957 Å, b = 8.235 Å, c = 19.672 Å, α = 90.02 °, β = 90.26 °, γ = 103.72 °
Na ×2 at 0.5199 0.5382 0.1777; neighbours 2 O at 2.24–2.25 Å, 5 Cl at 2.92–3.35 Å
Na ×2 at 0.0136 0.0377 0.3215; neighbours 2 O at 2.24 Å, 5 Cl at 2.92–3.35 Å
Hg ×2 at 0.2781 0.5375 0.4118; neighbours 6 Cl at 2.31–3.08 Å
Hg ×2 at 0.7819 0.0381 0.0882; neighbours 6 Cl at 2.31–3.08 Å
Cl ×2 at 0.4039 0.7596 0.3368; neighbours 1 Hg at 2.31 Å, 2 Na at 2.92–3.07 Å
Cl ×2 at 0.9098 0.2603 0.1634; neighbours 1 Hg at 2.31 Å, 2 Na at 2.92–3.06 Å
Cl ×2 at 0.3208 0.6253 0.6829; neighbours 1 O at 1.65 Å, 2 Hg at 2.97–3.05 Å, 3 Na at 3.18–3.35 Å
Cl ×2 at 0.8135 0.1246 0.8174; neighbours 1 O at 1.65 Å, 2 Hg at 2.97–3.06 Å, 3 Na at 3.19–3.35 Å
Cl ×2 at 0.1495 0.3117 0.4856; neighbours 3 Hg at 2.32–3.08 Å
Cl ×2 at 0.6509 0.8118 0.0143; neighbours 3 Hg at 2.32–3.08 Å
O ×2 at 0.9171 0.3294 0.8277; neighbours 1 Cl at 1.65 Å, 2 Na at 2.24–2.25 Å
O ×2 at 0.4227 0.8302 0.6733; neighbours 1 Cl at 1.65 Å, 2 Na at 2.24 Å
O ×2 at 0.9942 0.4897 0.0304; neighbours 1 O at 1.21 Å
O ×2 at 0.4925 0.9895 0.4696; neighbours 1 O at 1.21 Å
Volume 155.7 Å³ per formula unit, formation energy -509 kJ/mol

CuH44C12N8Cl2O10
Space group P-1 (No. 2), 77 atoms in the conventional cell
Cell: a = 8.489 Å, b = 8.960 Å, c = 9.688 Å, α = 99.15 °, β = 90.29 °, γ = 109.75 °
Cu ×1 at 0.0000 0.5000 0.0000; neighbours 6 O at 1.96–2.39 Å
H ×2 at 0.9448 0.1797 0.9725; neighbours 1 O at 0.96 Å
H ×2 at 0.0185 0.3082 0.7601; neighbours 1 O at 0.99 Å
H ×2 at 0.2532 0.4323 0.0864; neighbours 1 O at 0.98 Å
H ×2 at 0.2943 0.6223 0.1324; neighbours 1 O at 0.99 Å
H ×2 at 0.9415 0.2205 0.1329; neighbours 1 O at 0.98 Å
H ×2 at 0.8287 0.5223 0.2171; neighbours 1 O at 0.99 Å
H ×2 at 0.5604 0.2209 0.7047; neighbours 1 O at 0.99 Å
H ×2 at 0.5415 0.1059 0.8161; neighbours 1 O at 0.98 Å
H ×2 at 0.9469 0.1529 0.5509; neighbours 1 O at 0.97 Å
H ×2 at 0.9499 0.0417 0.6563; neighbours 1 O at 0.98 Å
H ×2 at 0.8302 0.4031 0.4438; neighbours 1 C at 1.09 Å
H ×2 at 0.8298 0.4342 0.6381; neighbours 1 C at 1.09 Å
H ×2 at 0.4046 0.3901 0.3566; neighbours 1 C at 1.08 Å
H ×2 at 0.5700 0.5871 0.3698; neighbours 1 C at 1.08 Å
H ×2 at 0.2804 0.0598 0.0302; neighbours 1 C at 1.09 Å
H ×2 at 0.2796 0.1457 0.2072; neighbours 1 C at 1.09 Å
H ×2 at 0.7285 0.2036 0.2654; neighbours 1 C at 1.09 Å
H ×2 at 0.5751 0.1172 0.0659; neighbours 1 N at 1.02 Å
H ×2 at 0.5989 0.5270 0.1101; neighbours 1 C at 1.08 Å
H ×2 at 0.4409 0.2932 0.9754; neighbours 1 N at 1.02 Å
H ×2 at 0.5223 0.0468 0.4020; neighbours 1 C at 1.09 Å
H ×2 at 0.4031 0.1718 0.4098; neighbours 1 C at 1.09 Å
C ×2 at 0.7667 0.3704 0.5373; neighbours 2 H at 1.09 Å, 1 N at 1.27 Å
C ×2 at 0.5159 0.4650 0.3144; neighbours 2 H at 1.08 Å, 1 C at 1.47 Å, 1 N at 1.48 Å
C ×2 at 0.3553 0.1489 0.1167; neighbours 2 H at 1.09 Å, 2 N at 1.46 Å
C ×2 at 0.6068 0.2193 0.2687; neighbours 1 H at 1.09 Å, 2 N at 1.46–1.48 Å, 1 C at 1.52 Å
C ×2 at 0.5298 0.4295 0.1625; neighbours 1 H at 1.08 Å, 2 N at 1.43–1.48 Å, 1 C at 1.47 Å
C ×2 at 0.5317 0.1717 0.4044; neighbours 2 H at 1.09 Å, 1 N at 1.46 Å, 1 C at 1.52 Å
N ×2 at 0.6396 0.3907 0.2599; neighbours 3 C at 1.48 Å
N ×2 at 0.6230 0.2629 0.5357; neighbours 2 C at 1.27–1.46 Å
N ×2 at 0.3986 0.3067 0.0732; neighbours 1 H at 1.02 Å, 2 C at 1.43–1.47 Å
N ×2 at 0.5024 0.1081 0.1495; neighbours 1 H at 1.02 Å, 2 C at 1.46 Å
Cl ×2 at 0.0284 0.1933 0.3332
O ×2 at 0.0830 0.4026 0.8302; neighbours 2 H at 0.99 Å, 1 Cu at 1.98 Å
O ×2 at 0.2036 0.5171 0.1063; neighbours 2 H at 0.98 Å, 1 Cu at 1.96 Å
O ×2 at 0.8917 0.2296 0.0442; neighbours 2 H at 0.96–0.98 Å, 1 Cu at 2.39 Å
O ×2 at 0.5455 0.2140 0.8052; neighbours 2 H at 0.98 Å
O ×2 at 0.9240 0.1378 0.6470; neighbours 2 H at 0.97 Å
Volume 683.3 Å³ per formula unit, formation energy -3263 kJ/mol

Ce2Mn3PdSi4
Space group P-4m2 (No. 115), 10 atoms in the conventional cell
Cell: a = 4.041 Å, c = 10.456 Å
Ce ×2 at 0.0000 0.5000 0.7479; neighbours 8 Si at 3.10 Å, 6 Mn at 3.29–3.32 Å, 2 Pd at 3.32 Å, 4 Ce at 4.04 Å
Mn ×1 at 0.5000 0.5000 0.5000; neighbours 4 Si at 2.43 Å, 4 Mn at 2.86 Å, 4 Ce at 3.29 Å
Mn ×1 at 0.5000 0.5000 0.0000; neighbours 4 Si at 2.48 Å, 4 Pd at 2.86 Å, 4 Ce at 3.32 Å
Mn ×1 at 0.0000 0.0000 0.5000; neighbours 4 Si at 2.43 Å, 4 Mn at 2.86 Å, 4 Ce at 3.29 Å
Si ×2 at 0.5000 0.0000 0.8632; neighbours 1 Si at 2.44 Å, 2 Mn at 2.48 Å, 2 Pd at 2.48 Å, 4 Ce at 3.10 Å
Si ×2 at 0.0000 0.5000 0.3703; neighbours 4 Mn at 2.43 Å, 1 Si at 2.44 Å, 4 Ce at 3.11 Å
Pd ×1 at 0.0000 0.0000 0.0000; neighbours 4 Si at 2.48 Å, 4 Mn at 2.86 Å, 4 Ce at 3.32 Å
Volume 170.7 Å³ per formula unit, formation energy -692 kJ/mol